Relaxed crystal structures (computed, ±5 kJ/mol per atom)

Tb3Co29B10Si4
Space group P4/nmm (No. 129), 92 atoms in the conventional cell
Cell: a = 11.111 Å, c = 7.798 Å
Tb ×4; neighbours 16 Co at 2.87–3.30 Å, 4 Si at 3.19 Å, 4 B at 3.45 Å
Tb ×2; neighbours 16 Co at 2.94–3.26 Å, 4 Si at 3.23 Å, 4 B at 3.29 Å
Co ×16; neighbours 3 B at 2.04–2.11 Å, 1 Si at 2.32 Å, 7 Co at 2.48–2.64 Å, 2 Tb at 2.92–2.94 Å
Co ×8; neighbours 3 B at 2.08–2.12 Å, 9 Co at 2.50–2.57 Å, 1 Si at 2.54 Å, 1 Tb at 3.03 Å
Co ×8; neighbours 3 B at 2.06–2.11 Å, 1 Si at 2.33 Å, 7 Co at 2.53–2.59 Å, 2 Tb at 2.94 Å
Co ×8; neighbours 2 B at 2.13 Å, 9 Co at 2.48–2.64 Å, 2 Si at 2.67 Å, 1 Tb at 2.87 Å
Co ×8; neighbours 4 B at 2.04–2.10 Å, 9 Co at 2.44–2.53 Å, 1 Tb at 3.21 Å
Co ×8; neighbours 1 B at 1.90 Å, 3 Si at 2.37–2.40 Å, 6 Co at 2.45–2.60 Å, 3 Tb at 3.26–3.30 Å
Co ×2; neighbours 12 Co at 2.48–2.54 Å
Si ×8; neighbours 9 Co at 2.32–2.67 Å, 3 Tb at 3.19–3.23 Å
B ×8; neighbours 8 Co at 2.05–2.13 Å
B ×8; neighbours 7 Co at 1.90–2.09 Å, 3 Tb at 3.29–3.45 Å
B ×2; neighbours 1 B at 1.98 Å, 8 Co at 2.06–2.10 Å
B ×2; neighbours 1 B at 1.98 Å, 8 Co at 2.11–2.14 Å
Volume 481.3 Å³ per formula unit, formation energy -1671 kJ/mol
Same arrangement of atoms: Sm3Co29B10Si4, Nd3Co29B10Si4, La3Co29B10Si4, Gd3Co29B10Si4

Sm11Co40B40
Space group P-42_1c (No. 114), 182 atoms in the conventional cell
Cell: a = 7.001 Å, c = 38.419 Å
Sm ×4; neighbours 10 B at 2.69–3.23 Å, 14 Co at 2.87–4.14 Å, 2 Sm at 3.38–3.49 Å
Sm ×4; neighbours 10 B at 2.69–3.45 Å, 12 Co at 2.86–3.78 Å, 2 Sm at 3.38–3.43 Å
Sm ×4; neighbours 10 B at 2.74–3.14 Å, 12 Co at 2.87–3.80 Å, 2 Sm at 3.49–3.57 Å
Sm ×4; neighbours 12 B at 2.76–3.47 Å, 12 Co at 2.87–3.65 Å, 2 Sm at 3.54–3.59 Å
Sm ×4; neighbours 10 B at 2.71–3.05 Å, 14 Co at 2.87–4.14 Å, 2 Sm at 3.43–3.54 Å
Sm ×2; neighbours 12 B at 2.77–3.35 Å, 12 Co at 2.88–3.54 Å, 2 Sm at 3.57 Å
Co ×8; neighbours 5 B at 1.99–2.35 Å, 6 Co at 2.54–2.64 Å, 4 Sm at 2.88–4.14 Å
Co ×8; neighbours 5 B at 2.00–2.48 Å, 6 Co at 2.60–2.65 Å, 3 Sm at 2.87–3.25 Å
Co ×8; neighbours 5 B at 2.00–2.44 Å, 6 Co at 2.59–2.66 Å, 3 Sm at 2.87–3.23 Å
Co ×8; neighbours 5 B at 1.99–2.18 Å, 6 Co at 2.51–2.66 Å, 4 Sm at 2.89–3.80 Å
Co ×8; neighbours 5 B at 1.99–2.27 Å, 6 Co at 2.52–2.66 Å, 4 Sm at 2.89–3.98 Å
Co ×8; neighbours 5 B at 1.99–2.40 Å, 6 Co at 2.56–2.65 Å, 3 Sm at 2.88–3.44 Å
Co ×8; neighbours 5 B at 2.00–2.21 Å, 6 Co at 2.52–2.67 Å, 4 Sm at 2.87–3.96 Å
Co ×8; neighbours 5 B at 2.00–2.33 Å, 6 Co at 2.55–2.67 Å, 4 Sm at 2.86–4.14 Å
Co ×8; neighbours 5 B at 1.99–2.44 Å, 6 Co at 2.58–2.65 Å, 3 Sm at 2.87–3.35 Å
Co ×8; neighbours 5 B at 2.00–2.49 Å, 6 Co at 2.61–2.65 Å, 3 Sm at 2.87–3.15 Å
B ×8; neighbours 1 B at 1.78 Å, 5 Co at 2.00–2.48 Å, 3 Sm at 2.77–3.03 Å
B ×8; neighbours 1 B at 1.77 Å, 5 Co at 2.00–2.49 Å, 3 Sm at 2.76–2.93 Å
B ×8; neighbours 1 B at 1.78 Å, 5 Co at 1.99–2.40 Å, 3 Sm at 2.77–3.24 Å
B ×8; neighbours 1 B at 1.76 Å, 5 Co at 1.99–2.18 Å, 2 Sm at 2.69–2.76 Å
B ×8; neighbours 1 B at 1.76 Å, 5 Co at 2.00–2.33 Å, 3 Sm at 2.71–3.23 Å
B ×8; neighbours 1 B at 1.77 Å, 5 Co at 1.99–2.27 Å, 3 Sm at 2.71–3.47 Å
B ×8; neighbours 1 B at 1.78 Å, 5 Co at 1.99–2.35 Å, 3 Sm at 2.74–3.35 Å
B ×8; neighbours 1 B at 1.76 Å, 5 Co at 2.00–2.44 Å, 3 Sm at 2.74–3.05 Å
B ×8; neighbours 1 B at 1.76 Å, 5 Co at 1.99–2.21 Å, 3 Sm at 2.69–3.45 Å
B ×8; neighbours 1 B at 1.78 Å, 5 Co at 2.00–2.44 Å, 3 Sm at 2.77–3.14 Å
Volume 941.4 Å³ per formula unit, formation energy -3993 kJ/mol

SmCo2B2
Space group I4/mmm (No. 139), 10 atoms in the conventional cell
Cell: a = 3.569 Å, c = 9.625 Å
Sm ×2; neighbours 10 B at 2.94–3.31 Å, 8 Co at 3.00 Å, 4 Sm at 3.57 Å
Co ×4; neighbours 4 B at 2.00 Å, 4 Co at 2.52 Å, 4 Sm at 3.00 Å
B ×4; neighbours 4 Co at 2.00 Å, 5 Sm at 2.94–3.31 Å
Volume 61.3 Å³ per formula unit, formation energy -236 kJ/mol

Sm2Co7B3
Space group P6/mmm (No. 191), 24 atoms in the conventional cell
Cell: a = 5.091 Å, c = 12.642 Å
Sm ×1; neighbours 18 Co at 2.94–3.22 Å, 2 Sm at 3.30 Å
Sm ×1; neighbours 12 Co at 2.93 Å, 6 B at 2.94 Å, 2 Sm at 3.02 Å
Sm ×2; neighbours 12 Co at 2.87–2.99 Å, 6 B at 2.94 Å, 2 Sm at 3.02–3.30 Å
Co ×2; neighbours 9 Co at 2.46–2.94 Å, 3 Sm at 2.94 Å
Co ×6; neighbours 2 B at 2.05 Å, 7 Co at 2.46–2.89 Å, 4 Sm at 2.87–3.22 Å
Co ×6; neighbours 4 B at 2.07 Å, 6 Co at 2.55–2.91 Å, 4 Sm at 2.93–2.99 Å
B ×2; neighbours 6 Co at 2.07 Å, 3 Sm at 2.94 Å
B ×4; neighbours 6 Co at 2.05–2.08 Å, 3 Sm at 2.94 Å
Volume 141.9 Å³ per formula unit, formation energy -389 kJ/mol
Same arrangement of atoms: Ho2Co7B3, Nd2Co7B3, Tm2Co7B3, Y2Co7B3

Sm3Co11B4
Space group P6/mmm (No. 191), 18 atoms in the conventional cell
Cell: a = 5.084 Å, c = 9.712 Å
Sm ×1; neighbours 18 Co at 2.94–3.22 Å, 2 Sm at 3.32 Å
Sm ×2; neighbours 12 Co at 2.88–2.97 Å, 6 B at 2.94 Å, 2 Sm at 3.07–3.32 Å
Co ×2; neighbours 9 Co at 2.46–2.94 Å, 3 Sm at 2.94 Å
Co ×3; neighbours 4 B at 2.07 Å, 6 Co at 2.54–2.88 Å, 4 Sm at 2.97 Å
Co ×6; neighbours 2 B at 2.05 Å, 7 Co at 2.46–2.88 Å, 4 Sm at 2.88–3.22 Å
B ×4; neighbours 6 Co at 2.05–2.07 Å, 3 Sm at 2.94 Å
Volume 217.4 Å³ per formula unit, formation energy -534 kJ/mol
Same arrangement of atoms: Pr3Co11B4, Dy3Co11B4, Nd3Co11B4, Lu3Co11B4

Sm2Co14B
Space group P4_2/mnm (No. 136), 68 atoms in the conventional cell
Cell: a = 8.573 Å, c = 11.689 Å
Sm ×4; neighbours 16 Co at 2.92–3.21 Å, 2 B at 3.10 Å, 2 Sm at 3.77 Å
Sm ×4; neighbours 1 B at 2.84 Å, 16 Co at 2.95–3.29 Å, 3 Sm at 3.49–3.77 Å
Co ×4; neighbours 8 Co at 2.42–2.48 Å, 4 Sm at 3.05–3.29 Å
Co ×4; neighbours 2 B at 2.02 Å, 9 Co at 2.41–2.73 Å, 2 Sm at 3.04 Å
Co ×8; neighbours 12 Co at 2.56–2.70 Å, 2 Sm at 2.92–3.00 Å
Co ×8; neighbours 9 Co at 2.31–2.70 Å, 3 Sm at 3.19–3.21 Å
Co ×16; neighbours 10 Co at 2.31–2.58 Å, 2 Sm at 3.00–3.19 Å
Co ×16; neighbours 1 B at 2.03 Å, 10 Co at 2.39–2.94 Å, 2 Sm at 2.95 Å
B ×4; neighbours 6 Co at 2.02 Å, 3 Sm at 2.84–3.10 Å
Volume 214.8 Å³ per formula unit, formation energy -215 kJ/mol
Same arrangement of atoms: Ce2Fe14B, Tm2Fe14B, Nd2Fe14C, La2Fe14B